# Relaxed crystal structure (calculated, ±3 kJ/mol per atom)

### Sr2MgZrVO6
Space group Immm (No. 71), 22 atoms in the conventional cell
Cell: a = 5.719 Å, b = 5.772 Å, c = 9.076 Å
Sr ×4 at 0.5000 0.0000 0.6841; neighbours 8 O at 2.66–2.94 Å
Mg ×2 at 0.5000 0.0000 0.0000; neighbours 4 O at 1.99 Å
Zr ×2 at 0.0000 0.0000 0.0000; neighbours 6 O at 2.04–2.16 Å
V ×2 at 0.0000 0.0000 0.5000; neighbours 6 O at 2.02–2.38 Å
O ×8 at 0.2563 0.7541 0.0000; neighbours 1 Mg at 1.99 Å, 1 V at 2.02 Å, 1 Zr at 2.04 Å, 2 Sr at 2.66 Å
O ×4 at 0.0000 0.0000 0.7617; neighbours 1 Zr at 2.16 Å, 1 V at 2.38 Å, 4 Sr at 2.93–2.94 Å
Volume 149.8 Å³ per formula unit, formation energy −2957 kJ/mol

* * *

CsCaCO3F
Space group P-62m (No. 189), 21 atoms in the conventional cell
Cell: a = 9.239 Å, c = 4.515 Å
Cs ×3 at 0.2788 0.0000 0.0000
Ca ×3 at 0.0000 0.6132 0.5000
C ×1 at 0.0000 0.0000 0.5000
C ×2 at 0.6667 0.3333 0.5000
O ×6 at 0.6892 0.4824 0.5000
O ×3 at 0.0000 0.8611 0.5000
F ×3 at 0.0000 0.6161 0.0000
Volume 111.3 Å³ per formula unit, formation energy -1819 kJ/mol